# Relaxed crystal structures (computed, ±0.05 eV/atom)

### Mg14CrFeO16
Space group Pmmm (No. 47), 32 atoms in the conventional cell
Cell: a = 4.188 Å, b = 8.381 Å, c = 8.491 Å
Mg ×1 at 0.0000 0.5000 0.0000; neighbours 6 O at 2.08–2.09 Å
Mg ×1 at 0.0000 0.0000 0.0000; neighbours 6 O at 2.02–2.11 Å
Mg ×2 at 0.5000 0.2490 0.5000; neighbours 6 O at 2.09–2.11 Å
Mg ×2 at 0.5000 0.2500 0.0000; neighbours 6 O at 2.09–2.13 Å
Mg ×2 at 0.5000 0.5000 0.2479; neighbours 6 O at 2.09–2.14 Å
Mg ×2 at 0.5000 0.0000 0.2464; neighbours 6 O at 2.09–2.15 Å
Mg ×4 at 0.0000 0.2494 0.2479; neighbours 6 O at 2.09–2.14 Å
Cr ×1 at 0.0000 0.0000 0.5000; neighbours 6 O at 2.05–2.23 Å
Fe ×1 at 0.0000 0.5000 0.5000; neighbours 6 O at 2.09–2.16 Å
O ×2 at 0.0000 0.5000 0.2460; neighbours 5 Mg at 2.09 Å, 1 Fe at 2.16 Å
O ×2 at 0.0000 0.0000 0.2379; neighbours 5 Mg at 2.02–2.10 Å, 1 Cr at 2.23 Å
O ×4 at 0.5000 0.2503 0.2512; neighbours 6 Mg at 2.09–2.13 Å
O ×1 at 0.5000 0.5000 0.5000; neighbours 2 Fe at 2.09 Å, 4 Mg at 2.10–2.14 Å
O ×1 at 0.5000 0.0000 0.5000; neighbours 4 Mg at 2.09–2.15 Å, 2 Cr at 2.09 Å
O ×1 at 0.5000 0.5000 0.0000; neighbours 6 Mg at 2.09 Å
O ×1 at 0.5000 0.0000 0.0000; neighbours 6 Mg at 2.09 Å
O ×2 at 0.0000 0.2447 0.5000; neighbours 1 Cr at 2.05 Å, 4 Mg at 2.09–2.14 Å, 1 Fe at 2.14 Å
O ×2 at 0.0000 0.2519 0.0000; neighbours 6 Mg at 2.08–2.11 Å
Volume 298.1 Å³ per formula unit, formation energy -2.917 eV/atom

### KPrSe2O8
Space group P2_1/c (No. 14), 48 atoms in the conventional cell
Cell: a = 8.641 Å, b = 7.323 Å, c = 11.031 Å, β = 91.36 °
K ×4 at 0.4324 0.8570 0.1594; neighbours 10 O at 2.71–3.40 Å
Pr ×4 at 0.9418 0.6652 0.1524; neighbours 9 O at 2.44–2.70 Å
Se ×4 at 0.8069 0.1626 0.1077; neighbours 4 O at 1.60–1.66 Å
Se ×4 at 0.7154 0.8425 0.4110; neighbours 4 O at 1.60–1.66 Å
O ×4 at 0.4149 0.4841 0.1347; neighbours 1 Se at 1.60 Å, 2 K at 2.75 Å
O ×4 at 0.6911 0.7535 0.0437; neighbours 1 Se at 1.64 Å, 1 Pr at 2.53 Å, 1 K at 2.71 Å
O ×4 at 0.7472 0.6835 0.3095; neighbours 1 Se at 1.64 Å, 1 Pr at 2.45 Å, 2 K at 2.88–3.40 Å
O ×4 at 0.1187 0.4493 0.0569; neighbours 1 Se at 1.66 Å, 2 Pr at 2.45–2.50 Å
O ×4 at 0.1239 0.6671 0.5282; neighbours 1 Se at 1.63 Å, 1 Pr at 2.44 Å, 1 K at 3.01 Å
O ×4 at 0.3783 0.8539 0.8975; neighbours 1 Se at 1.60 Å, 3 K at 2.76–3.09 Å
O ×4 at 0.1395 0.6604 0.8067; neighbours 1 Se at 1.66 Å, 2 Pr at 2.53–2.70 Å, 1 K at 3.04 Å
O ×4 at 0.1042 0.0018 0.8137; neighbours 1 Se at 1.66 Å, 2 Pr at 2.50–2.55 Å
Volume 174.4 Å³ per formula unit, formation energy -1.819 eV/atom

### Er7Rh2Te2
Space group Imm2 (No. 44), 22 atoms in the conventional cell
Cell: a = 3.876 Å, b = 15.464 Å, c = 9.311 Å
Er ×4 at 0.5000 0.8686 0.0841; neighbours 2 Rh at 2.80 Å, 3 Te at 3.07–3.14 Å, 10 Er at 3.43–4.37 Å
Er ×4 at 0.5000 0.6836 0.8759; neighbours 3 Rh at 2.79–3.08 Å, 1 Te at 3.13 Å, 10 Er at 3.41–3.88 Å
Er ×4 at 0.0000 0.1464 0.7370; neighbours 3 Rh at 2.85–3.59 Å, 2 Te at 3.12 Å, 11 Er at 3.41–4.53 Å
Er ×2 at 0.5000 0.0000 0.4991; neighbours 3 Te at 3.13–3.15 Å, 12 Er at 3.62–4.37 Å, 2 Rh at 3.75 Å
Te ×2 at 0.0000 0.0000 0.2348; neighbours 8 Er at 3.13 Å
Te ×2 at 0.5000 0.0000 0.8376; neighbours 7 Er at 3.07–3.15 Å
Rh ×4 at 0.0000 0.2616 0.0718; neighbours 9 Er at 2.79–3.75 Å
Volume 279.1 Å³ per formula unit, formation energy -0.951 eV/atom

### Mg6AlSi
Space group Pm (No. 6), 8 atoms in the conventional cell
Cell: a = 6.060 Å, b = 4.942 Å, c = 6.105 Å, β = 117.51 °
Mg ×1 at 0.1406 0.0000 0.3534; neighbours 1 Si at 2.94 Å, 2 Al at 3.02–3.13 Å, 8 Mg at 3.03–3.19 Å
Mg ×1 at 0.6774 0.0000 0.8133; neighbours 8 Mg at 3.01–3.19 Å, 2 Si at 3.04–3.09 Å, 2 Al at 3.05 Å
Mg ×1 at 0.3343 0.5000 0.1761; neighbours 2 Si at 2.94 Å, 2 Al at 2.96 Å, 8 Mg at 3.01–3.18 Å
Mg ×1 at 0.8489 0.5000 0.6554; neighbours 8 Mg at 2.93–3.18 Å, 2 Al at 3.15 Å
Mg ×1 at 0.3405 0.5000 0.6753; neighbours 10 Mg at 2.93–3.28 Å, 2 Al at 3.03 Å
Mg ×1 at 0.8205 0.5000 0.1558; neighbours 10 Mg at 2.97–3.28 Å, 2 Si at 3.01 Å
Al ×1 at 0.2060 0.0000 0.8743; neighbours 1 Si at 2.68 Å, 10 Mg at 2.96–3.15 Å
Si ×1 at 0.6317 0.0000 0.2965; neighbours 1 Al at 2.68 Å, 7 Mg at 2.94–3.09 Å
Volume 162.2 Å³ per formula unit, formation energy 0.052 eV/atom

* * *

# Relaxed crystal structures (±0.7 kcal/mol per atom)

### CrFe2Ti3P6O24
Space group R3 (No. 146), 108 atoms in the conventional cell
Cell: a = 8.536 Å, c = 20.474 Å
Ti ×3 at 0.0000 0.0000 0.8590
Ti ×3 at 0.0000 0.0000 0.6459
Ti ×3 at 0.0000 0.0000 0.3547
Cr ×3 at 0.0000 0.0000 0.1396
Fe ×3 at 0.0000 0.0000 0.9988
Fe ×3 at 0.0000 0.0000 0.5003
P ×9 at 0.3735 0.0446 0.5816
P ×9 at 0.3342 0.3706 0.4181
O ×9 at 0.1928 0.1840 0.6912
O ×9 at 0.3582 0.8595 0.5921
O ×9 at 0.4692 0.1415 0.5206
O ×9 at 0.1801 0.0165 0.5780
O ×9 at 0.3356 0.4663 0.4797
O ×9 at 0.5032 0.3542 0.4078
O ×9 at 0.1670 0.1789 0.4219
O ×9 at 0.1774 0.9823 0.3094
Volume 430.7 Å³ per formula unit, formation energy -2172 kcal/mol

### Cr2FeTi3P6O24
Space group P1 (No. 1), 36 atoms in the conventional cell
Cell: a = 8.402 Å, b = 8.404 Å, c = 8.559 Å, α = 91.39 °, β = 118.68 °, γ = 119.03 °
Ti ×1 at 0.2884 0.8579 0.1447
Ti ×1 at 0.7063 0.6463 0.3528
Ti ×1 at 0.2957 0.3541 0.6490
Cr ×1 at 0.9933 0.0019 0.9962
Cr ×1 at 0.9949 0.4999 0.4993
Fe ×1 at 0.7117 0.1413 0.8568
P ×1 at 0.2121 0.4538 0.9608
P ×1 at 0.7957 0.0468 0.2571
P ×1 at 0.4824 0.7424 0.5339
P ×1 at 0.5147 0.2503 0.4606
P ×1 at 0.2068 0.9503 0.7522
P ×1 at 0.7973 0.5522 0.0405
O ×1 at 0.5773 0.6568 0.4738
O ×1 at 0.4448 0.5160 0.1154
O ×1 at 0.3292 0.0848 0.2701
O ×1 at 0.8126 0.8935 0.3426
O ×1 at 0.6449 0.2006 0.6141
O ×1 at 0.6759 0.4108 0.4225
O ×1 at 0.1748 0.9511 0.9160
O ×1 at 0.0126 0.7546 0.5887
O ×1 at 0.1903 0.6195 0.9998
O ×1 at 0.8272 0.5907 0.2321
O ×1 at 0.0514 0.2640 0.9614
O ×1 at 0.5686 0.0036 0.1897
O ×1 at 0.4140 0.9704 0.8091
O ×1 at 0.9691 0.7488 0.0473
O ×1 at 0.1814 0.4331 0.7686
O ×1 at 0.8298 0.3972 0.0177
O ×1 at 0.9701 0.2443 0.4167
O ×1 at 0.8282 0.0406 0.0988
O ×1 at 0.3042 0.5831 0.5553
O ×1 at 0.3621 0.7999 0.3694
O ×1 at 0.1975 0.1180 0.6870
O ×1 at 0.6696 0.9039 0.7176
O ×1 at 0.5714 0.5024 0.8750
O ×1 at 0.3938 0.3150 0.5074
Volume 436.7 Å³ per formula unit, formation energy -2166 kcal/mol

### Cr2Fe3VP6O24
Space group R3 (No. 146), 108 atoms in the conventional cell
Cell: a = 8.500 Å, c = 19.906 Å
V ×3 at 0.6667 0.3333 0.4755
Cr ×3 at 0.6667 0.3333 0.3326
Cr ×3 at 0.6667 0.3333 0.8335
Fe ×3 at 0.6667 0.3333 0.9792
Fe ×3 at 0.6667 0.3333 0.1873
Fe ×3 at 0.6667 0.3333 0.6869
P ×9 at 0.0345 0.6665 0.9167
P ×9 at 0.9988 0.2984 0.7501
O ×9 at 0.8611 0.5403 0.6462
O ×9 at 0.0080 0.8331 0.9287
O ×9 at 0.1416 0.6792 0.8549
O ×9 at 0.8418 0.5001 0.9044
O ×9 at 0.0138 0.2066 0.8123
O ×9 at 0.1657 0.4919 0.7379
O ×9 at 0.8328 0.3245 0.7624
O ×9 at 0.8728 0.3456 0.0210
Volume 415.1 Å³ per formula unit, formation energy -1928 kcal/mol

### CrFe3V2P6O24
Space group P1 (No. 1), 36 atoms in the conventional cell
Cell: a = 8.238 Å, b = 8.292 Å, c = 8.303 Å, α = 61.64 °, β = 61.88 °, γ = 61.92 °
V ×1 at 0.0015 0.0005 0.0011
V ×1 at 0.4994 0.4995 0.5000
Cr ×1 at 0.8592 0.8582 0.8577
Fe ×1 at 0.3556 0.3534 0.3527
Fe ×1 at 0.1443 0.1466 0.1468
Fe ×1 at 0.6449 0.6466 0.6473
P ×1 at 0.0470 0.4560 0.7500
P ×1 at 0.4538 0.7493 0.0456
P ×1 at 0.7498 0.0472 0.4550
P ×1 at 0.2497 0.9507 0.5479
P ×1 at 0.5490 0.2493 0.9521
P ×1 at 0.9505 0.5471 0.2494
O ×1 at 0.4922 0.6743 0.8936
O ×1 at 0.6739 0.8935 0.4958
O ×1 at 0.8943 0.4966 0.6725
O ×1 at 0.0603 0.2519 0.9054
O ×1 at 0.0040 0.6119 0.8213
O ×1 at 0.2534 0.4397 0.5954
O ×1 at 0.2478 0.9058 0.0588
O ×1 at 0.4369 0.5958 0.2500
O ×1 at 0.1747 0.9943 0.3932
O ×1 at 0.5956 0.2520 0.4372
O ×1 at 0.0950 0.9342 0.7527
O ×1 at 0.3941 0.1727 0.9975
O ×1 at 0.6100 0.8233 0.0007
O ×1 at 0.9051 0.0612 0.2509
O ×1 at 0.4048 0.7477 0.5623
O ×1 at 0.8217 0.0046 0.6112
O ×1 at 0.5624 0.4041 0.7497
O ×1 at 0.7556 0.0935 0.9362
O ×1 at 0.7462 0.5602 0.4049
O ×1 at 0.9935 0.3935 0.1745
O ×1 at 0.9349 0.7519 0.0943
O ×1 at 0.1071 0.5056 0.3218
O ×1 at 0.3212 0.1076 0.5069
O ×1 at 0.5102 0.3195 0.1077
Volume 417.3 Å³ per formula unit, formation energy -1951 kcal/mol

### CrFeTeO6
Space group P4_2nm (No. 102), 18 atoms in the conventional cell
Cell: a = 4.565 Å, c = 9.017 Å
Cr ×2 at 0.0000 0.0000 0.1653
Fe ×2 at 0.0000 0.0000 0.8359
Te ×2 at 0.0000 0.0000 0.5004
O ×4 at 0.7019 0.2981 0.5010
O ×4 at 0.6938 0.3062 0.1609
O ×4 at 0.3095 0.6905 0.8374
Volume 93.9 Å³ per formula unit, formation energy -351 kcal/mol

### TlCr2FeO8
Space group Pnma (No. 62), 48 atoms in the conventional cell
Cell: a = 14.356 Å, b = 5.470 Å, c = 8.612 Å
Tl ×4 at 0.3754 0.7500 0.5589
Cr ×4 at 0.1572 0.7500 0.7593
Cr ×4 at 0.0655 0.7500 0.3146
Fe ×4 at 0.3409 0.7500 0.0047
O ×4 at 0.0470 0.7500 0.7823
O ×4 at 0.0347 0.7500 0.1347
O ×4 at 0.4743 0.7500 0.0700
O ×8 at 0.3700 0.5003 0.8457
O ×4 at 0.2084 0.7500 0.9347
O ×8 at 0.1902 0.5035 0.6602
Volume 169.1 Å³ per formula unit, formation energy -436 kcal/mol

* * *

# Relaxed crystal structures (±3 kJ/mol per atom)

### Li4Cr3Fe3Sn2O16
Space group P1 (No. 1), 28 atoms in the conventional cell
Cell: a = 5.841 Å, b = 5.862 Å, c = 9.580 Å, α = 89.94 °, β = 89.65 °, γ = 60.20 °
Li ×1 at 0.3208 0.3454 0.1028
Li ×1 at 0.0127 0.9918 0.0066
Li ×1 at 0.0079 0.0054 0.5068
Li ×1 at 0.6652 0.6579 0.6046
Cr ×1 at 0.1847 0.1571 0.7793
Cr ×1 at 0.1688 0.6562 0.7858
Cr ×1 at 0.3432 0.8430 0.2789
Fe ×1 at 0.6651 0.1732 0.7911
Fe ×1 at 0.8240 0.3421 0.2853
Fe ×1 at 0.8403 0.8243 0.2917
Sn ×1 at 0.3341 0.3379 0.5079
Sn ×1 at 0.6712 0.6625 0.0064
O ×1 at 0.1645 0.1664 0.3975
O ×1 at 0.0352 0.4751 0.6618
O ×1 at 0.3161 0.3260 0.8928
O ×1 at 0.0111 0.9997 0.6934
O ×1 at 0.0137 0.9932 0.1932
O ×1 at 0.1679 0.6824 0.4016
O ×1 at 0.4703 0.0285 0.6631
O ×1 at 0.4826 0.4773 0.6629
O ×1 at 0.3281 0.8335 0.8965
O ×1 at 0.6796 0.1587 0.4033
O ×1 at 0.5060 0.5288 0.1585
O ×1 at 0.4977 0.9727 0.1624
O ×1 at 0.6399 0.6786 0.3944
O ×1 at 0.8504 0.3159 0.9015
O ×1 at 0.9590 0.5261 0.1604
O ×1 at 0.8398 0.8398 0.9016
Volume 284.6 Å³ per formula unit, formation energy -5514 kJ/mol

### Li4Cr3Fe3Ti2O16
Space group P1 (No. 1), 28 atoms in the conventional cell
Cell: a = 5.796 Å, b = 5.813 Å, c = 9.395 Å, α = 89.41 °, β = 89.94 °, γ = 60.15 °
Li ×1 at 0.6822 0.6699 0.1026
Li ×1 at 0.9823 0.9946 0.0068
Li ×1 at 0.9920 0.0033 0.5068
Li ×1 at 0.3312 0.3450 0.6044
Ti ×1 at 0.6701 0.6557 0.5036
Ti ×1 at 0.3233 0.3272 0.0020
Cr ×1 at 0.8289 0.3439 0.7861
Cr ×1 at 0.8061 0.8445 0.7754
Cr ×1 at 0.6546 0.1893 0.2758
Fe ×1 at 0.3363 0.8160 0.7910
Fe ×1 at 0.1855 0.1582 0.2848
Fe ×1 at 0.1575 0.6594 0.2924
O ×1 at 0.8329 0.3368 0.4031
O ×1 at 0.9577 0.5284 0.6586
O ×1 at 0.6805 0.6719 0.8948
O ×1 at 0.9908 0.9987 0.6950
O ×1 at 0.9911 0.0027 0.1952
O ×1 at 0.8262 0.8368 0.4054
O ×1 at 0.5218 0.5221 0.6586
O ×1 at 0.5256 0.9699 0.6602
O ×1 at 0.6578 0.1713 0.8994
O ×1 at 0.3348 0.8277 0.4089
O ×1 at 0.4952 0.0384 0.1555
O ×1 at 0.5037 0.4689 0.1593
O ×1 at 0.3604 0.3157 0.3964
O ×1 at 0.1631 0.1632 0.9072
O ×1 at 0.0494 0.4767 0.1569
O ×1 at 0.1593 0.6636 0.9065
Volume 274.5 Å³ per formula unit, formation energy -6233 kJ/mol

* * *

# Cr2Fe3EP6O24 in R3 (No. 146): E = V, Co, Ni and Cu (±0.7 kcal/mol per atom)

- Cr2Fe3VP6O24: a 8.500 Å, c 19.906 Å, E–O distance 1.92 Å, energy of formation -1928 kcal/mol
- Cr2Fe3CoP6O24: a 8.495 Å, c 19.821 Å, E–O distance 1.88 Å, energy of formation -1835 kcal/mol
- Cr2Fe3NiP6O24: a 8.477 Å, c 19.821 Å, E–O distance 1.89 Å, energy of formation -1809 kcal/mol
- Cr2Fe3CuP6O24: a 8.477 Å, c 19.806 Å, E–O distance 1.90 Å, energy of formation -1782 kcal/mol